# Crystal structures (calculated, machine-learned potential, ±0.7 kcal/mol per atom)

### Rb3IO
Space group P6_3/mmc (No. 194), 30 atoms in the conventional cell
Cell: a = 7.790 Å, c = 19.469 Å
Rb ×12; neighbours 2 O at 2.72–2.74 Å, 4 I at 3.90–3.98 Å
Rb ×6; neighbours 2 O at 2.69 Å, 4 I at 3.90–4.02 Å
I ×4; neighbours 12 Rb at 3.90–4.02 Å
I ×2; neighbours 12 Rb at 3.90–3.98 Å
O ×4; neighbours 6 Rb at 2.69–2.72 Å
O ×2; neighbours 6 Rb at 2.74 Å
Volume 170.5 Å³ per formula unit, formation energy −161 kcal/mol
Same arrangement of atoms: CsCdCl3, CsMnF3, Na3IO, CsNiF3

### RbI3O9
Space group P-1 (No. 2), 52 atoms in the conventional cell
Cell: a = 6.895 Å, b = 7.213 Å, c = 18.729 Å, α = 80.68 °, β = 88.03 °, γ = 71.64 °
Rb ×2; neighbours 11 O at 2.87–3.59 Å
Rb ×2; neighbours 9 O at 2.74–3.33 Å
I ×2; neighbours 3 O at 1.79–1.88 Å
I ×2; neighbours 4 O at 1.79–2.28 Å, 1 I at 3.28 Å
I ×2; neighbours 4 O at 1.78–2.31 Å
I ×2; neighbours 3 O at 1.79–1.85 Å
I ×2; neighbours 3 O at 1.78–1.86 Å
I ×2; neighbours 4 O at 1.76–2.20 Å
O ×2; neighbours 1 I at 1.79 Å, 1 Rb at 3.20 Å
O ×2; neighbours 1 I at 1.79 Å
O ×2; neighbours 2 I at 1.88–2.20 Å, 1 Rb at 2.91 Å
O ×2; neighbours 1 I at 1.79 Å, 2 Rb at 2.98–3.07 Å
O ×2; neighbours 2 I at 1.85–2.28 Å, 1 Rb at 2.95 Å
O ×2; neighbours 2 I at 1.94–1.99 Å, 1 Rb at 3.10 Å
O ×2; neighbours 1 I at 1.80 Å
O ×2; neighbours 1 I at 1.79 Å, 1 Rb at 3.14 Å
O ×2; neighbours 1 I at 1.78 Å, 1 Rb at 2.87 Å
O ×2; neighbours 2 I at 1.85–2.31 Å, 1 Rb at 3.03 Å
O ×2; neighbours 1 I at 1.79 Å, 1 Rb at 2.89 Å
O ×2; neighbours 1 I at 1.79 Å, 1 Rb at 3.34 Å
O ×2; neighbours 1 I at 1.78 Å, 2 Rb at 2.75–2.80 Å
O ×2; neighbours 2 I at 1.86–2.16 Å, 1 Rb at 3.05 Å
O ×2; neighbours 1 I at 1.76 Å, 1 Rb at 2.93 Å
O ×2; neighbours 1 I at 1.79 Å, 1 Rb at 2.74 Å
O ×2; neighbours 1 O at 1.21 Å, 2 Rb at 3.12–3.59 Å
O ×2; neighbours 1 O at 1.21 Å, 2 Rb at 2.95–3.33 Å
Volume 218.1 Å³ per formula unit, formation energy −156 kcal/mol